## Crystal structures (computed, from a machine-learned potential, ±0.05 eV/atom)

MgSi2
Space group P-1 (No. 2), 6 atoms in the conventional cell
Cell: a = 3.624 Å, b = 5.365 Å, c = 6.115 Å, α = 95.35 °, β = 106.86 °, γ = 107.30 °
Mg ×2; neighbours 6 Si at 2.79–3.03 Å, 3 Mg at 3.10–3.41 Å
Si ×2; neighbours 3 Si at 2.38–2.55 Å, 4 Mg at 2.79–2.92 Å
Si ×2; neighbours 4 Si at 2.38–2.55 Å, 2 Mg at 2.96–3.03 Å
Volume 53.3 Å³ per formula unit, formation energy 0.133 eV/atom

---

Mg7Si4
Space group Cm (No. 8), 44 atoms in the conventional cell
Cell: a = 32.003 Å, b = 4.213 Å, c = 6.458 Å, β = 97.60 °
Mg ×2; neighbours 4 Si at 2.78–2.84 Å, 8 Mg at 3.00–3.38 Å
Mg ×2; neighbours 5 Si at 2.68–2.93 Å, 4 Mg at 3.12–3.33 Å
Mg ×2; neighbours 2 Si at 2.70 Å, 9 Mg at 3.00–3.33 Å
Mg ×2; neighbours 5 Si at 2.66–2.82 Å, 6 Mg at 3.09–3.33 Å
Mg ×2; neighbours 3 Si at 2.75–2.86 Å, 8 Mg at 3.17–3.38 Å
Mg ×2; neighbours 6 Si at 2.93–3.00 Å, 6 Mg at 3.25–3.41 Å
Mg ×2; neighbours 6 Si at 2.80–3.11 Å, 7 Mg at 3.01–3.39 Å
Mg ×2; neighbours 3 Si at 2.81–2.88 Å, 8 Mg at 3.09–3.39 Å
Mg ×2; neighbours 2 Si at 2.83–2.86 Å, 10 Mg at 3.00–3.40 Å
Mg ×2; neighbours 2 Si at 2.72–2.74 Å, 10 Mg at 2.99–3.29 Å
Mg ×2; neighbours 6 Si at 2.81–3.11 Å, 7 Mg at 2.99–3.35 Å
Mg ×2; neighbours 6 Si at 2.95–3.02 Å, 7 Mg at 3.25–3.40 Å
Mg ×2; neighbours 2 Si at 2.64–2.74 Å, 10 Mg at 3.01–3.35 Å
Mg ×2; neighbours 1 Si at 2.84 Å, 10 Mg at 3.00–3.41 Å
Si ×2; neighbours 3 Si at 2.55–2.57 Å, 7 Mg at 2.74–3.10 Å
Si ×2; neighbours 1 Si at 2.50 Å, 8 Mg at 2.72–2.93 Å
Si ×2; neighbours 2 Si at 2.53 Å, 5 Mg at 2.66–2.81 Å
Si ×2; neighbours 3 Si at 2.54–2.57 Å, 7 Mg at 2.74–3.10 Å
Si ×2; neighbours 3 Si at 2.55–2.57 Å, 7 Mg at 2.81–3.11 Å
Si ×2; neighbours 3 Si at 2.50–2.53 Å, 4 Mg at 2.84–2.91 Å
Si ×2; neighbours 8 Mg at 2.64–2.88 Å
Si ×2; neighbours 3 Si at 2.54–2.57 Å, 7 Mg at 2.80–3.11 Å
Volume 215.8 Å³ per formula unit, formation energy 0.080 eV/atom

---

Mg9Si5
Space group P1 (No. 1), 28 atoms in the conventional cell
Cell: a = 6.703 Å, b = 7.370 Å, c = 13.062 Å, α = 94.20 °, β = 90.34 °, γ = 115.76 °
Mg ×1; neighbours 4 Si at 2.71–2.82 Å, 5 Mg at 3.08–3.46 Å
Mg ×1; neighbours 4 Si at 2.69–3.02 Å, 6 Mg at 3.00–3.46 Å
Mg ×1; neighbours 3 Si at 2.59–2.73 Å, 5 Mg at 3.17–3.45 Å
Mg ×1; neighbours 4 Si at 2.69–2.88 Å, 6 Mg at 2.95–3.46 Å
Mg ×1; neighbours 4 Si at 2.68–2.91 Å, 6 Mg at 2.97–3.22 Å
Mg ×1; neighbours 4 Si at 2.70–2.76 Å, 6 Mg at 3.02–3.27 Å
Mg ×1; neighbours 4 Si at 2.75–3.13 Å, 5 Mg at 3.05–3.44 Å
Mg ×1; neighbours 5 Si at 2.63–2.95 Å, 5 Mg at 2.95–3.46 Å
Mg ×1; neighbours 3 Si at 2.78–2.93 Å, 6 Mg at 3.07–3.43 Å
Mg ×1; neighbours 4 Si at 2.67–3.05 Å, 7 Mg at 2.95–3.27 Å
Mg ×1; neighbours 3 Si at 2.74–2.87 Å, 7 Mg at 3.05–3.38 Å
Mg ×1; neighbours 3 Si at 2.67–2.83 Å, 7 Mg at 2.95–3.48 Å
Mg ×1; neighbours 5 Si at 2.72–2.91 Å, 6 Mg at 2.98–3.45 Å
Mg ×1; neighbours 5 Si at 2.62–2.98 Å, 5 Mg at 2.97–3.15 Å
Mg ×1; neighbours 3 Si at 2.63–2.98 Å, 5 Mg at 3.06–3.35 Å
Mg ×1; neighbours 4 Si at 2.76–3.10 Å, 6 Mg at 3.09–3.42 Å
Mg ×1; neighbours 3 Si at 2.73–2.83 Å, 7 Mg at 2.95–3.35 Å
Mg ×1; neighbours 5 Si at 2.61–2.83 Å, 6 Mg at 3.08–3.48 Å
Si ×1; neighbours 1 Si at 2.43 Å, 7 Mg at 2.72–2.98 Å
Si ×1; neighbours 8 Mg at 2.71–2.88 Å
Si ×1; neighbours 2 Si at 2.40 Å, 5 Mg at 2.73–3.05 Å
Si ×1; neighbours 2 Si at 2.41–2.52 Å, 6 Mg at 2.75–2.85 Å
Si ×1; neighbours 7 Mg at 2.63–2.79 Å
Si ×1; neighbours 1 Si at 2.52 Å, 7 Mg at 2.71–2.98 Å
Si ×1; neighbours 1 Si at 2.43 Å, 7 Mg at 2.63–3.13 Å
Si ×1; neighbours 1 Si at 2.40 Å, 7 Mg at 2.61–3.10 Å
Si ×1; neighbours 8 Mg at 2.62–3.02 Å
Si ×1; neighbours 8 Mg at 2.59–2.91 Å
Volume 289.5 Å³ per formula unit, formation energy 0.021 eV/atom

---

Mg3Si4
Space group P1 (No. 1), 28 atoms in the conventional cell
Cell: a = 6.489 Å, b = 7.802 Å, c = 11.232 Å, α = 73.33 °, β = 85.42 °, γ = 74.05 °
Mg ×1; neighbours 7 Si at 2.74–3.10 Å, 3 Mg at 3.21–3.49 Å
Mg ×1; neighbours 6 Si at 2.67–3.08 Å, 5 Mg at 3.21–3.44 Å
Mg ×1; neighbours 4 Si at 2.65–2.89 Å, 4 Mg at 3.09–3.23 Å
Mg ×1; neighbours 7 Si at 2.69–3.05 Å, 5 Mg at 3.23–3.43 Å
Mg ×1; neighbours 7 Si at 2.78–3.08 Å, 3 Mg at 3.03–3.45 Å
Mg ×1; neighbours 5 Si at 2.60–2.81 Å, 2 Mg at 3.09–3.41 Å
Mg ×1; neighbours 6 Si at 2.72–3.15 Å, 5 Mg at 3.11–3.35 Å
Mg ×1; neighbours 7 Si at 2.76–3.13 Å, 3 Mg at 3.21–3.27 Å
Mg ×1; neighbours 6 Si at 2.63–3.13 Å, 4 Mg at 3.15–3.41 Å
Mg ×1; neighbours 6 Si at 2.69–3.06 Å, 4 Mg at 3.09–3.49 Å
Mg ×1; neighbours 6 Si at 2.70–3.00 Å, 5 Mg at 3.03–3.28 Å
Mg ×1; neighbours 6 Si at 2.64–3.12 Å, 5 Mg at 3.11–3.44 Å
Si ×1; neighbours 2 Si at 2.40 Å, 5 Mg at 2.69–2.94 Å
Si ×1; neighbours 3 Si at 2.40–2.44 Å, 3 Mg at 2.72–3.12 Å
Si ×1; neighbours 3 Si at 2.40–2.57 Å, 5 Mg at 2.65–3.06 Å
Si ×1; neighbours 2 Si at 2.41 Å, 5 Mg at 2.74–3.06 Å
Si ×1; neighbours 4 Si at 2.34–2.42 Å, 2 Mg at 2.86–3.13 Å
Si ×1; neighbours 1 Si at 2.37 Å, 5 Mg at 2.60–3.06 Å
Si ×1; neighbours 2 Si at 2.44 Å, 5 Mg at 2.68–3.15 Å
Si ×1; neighbours 2 Si at 2.40–2.47 Å, 5 Mg at 2.64–2.84 Å
Si ×1; neighbours 2 Si at 2.35–2.40 Å, 4 Mg at 2.63–2.89 Å
Si ×1; neighbours 4 Si at 2.34–2.57 Å, 2 Mg at 2.74–2.86 Å
Si ×1; neighbours 4 Si at 2.40–2.47 Å, 4 Mg at 2.82–3.10 Å
Si ×1; neighbours 1 Si at 2.40 Å, 5 Mg at 2.75–2.86 Å
Si ×1; neighbours 2 Si at 2.41–2.47 Å, 6 Mg at 2.79–2.91 Å
Si ×1; neighbours 2 Si at 2.37–2.41 Å, 6 Mg at 2.65–3.08 Å
Si ×1; neighbours 3 Si at 2.41–2.44 Å, 6 Mg at 2.73–3.13 Å
Si ×1; neighbours 3 Si at 2.40–2.47 Å, 5 Mg at 2.69–3.10 Å
Volume 131.0 Å³ per formula unit, formation energy 0.090 eV/atom

---

Mg2Si3
Space group P1 (No. 1), 20 atoms in the conventional cell
Cell: a = 3.640 Å, b = 6.055 Å, c = 17.552 Å, α = 86.71 °, β = 85.06 °, γ = 72.91 °
Mg ×1; neighbours 5 Si at 2.67–2.73 Å, 5 Mg at 3.05–3.31 Å
Mg ×1; neighbours 6 Si at 2.70–2.92 Å, 3 Mg at 3.04–3.31 Å
Mg ×1; neighbours 6 Si at 2.70–3.03 Å, 4 Mg at 3.09–3.13 Å
Mg ×1; neighbours 9 Si at 2.69–3.10 Å, 2 Mg at 3.24–3.31 Å
Mg ×1; neighbours 6 Si at 2.66–3.01 Å, 3 Mg at 3.04–3.24 Å
Mg ×1; neighbours 4 Si at 2.68–2.78 Å, 6 Mg at 3.05–3.31 Å
Mg ×1; neighbours 5 Si at 2.74–3.00 Å, 4 Mg at 3.22–3.24 Å
Mg ×1; neighbours 6 Si at 2.71–3.04 Å, 3 Mg at 3.09–3.23 Å
Si ×1; neighbours 4 Si at 2.36–2.47 Å, 2 Mg at 2.90–2.95 Å
Si ×1; neighbours 3 Si at 2.36–2.61 Å, 4 Mg at 2.70–2.90 Å
Si ×1; neighbours 3 Si at 2.35–2.61 Å, 4 Mg at 2.67–3.03 Å
Si ×1; neighbours 3 Si at 2.47–2.50 Å, 5 Mg at 2.92–3.10 Å
Si ×1; neighbours 3 Si at 2.56–2.64 Å, 3 Mg at 2.74–3.01 Å
Si ×1; neighbours 1 Si at 2.44 Å, 7 Mg at 2.68–2.96 Å
Si ×1; neighbours 3 Si at 2.39–2.42 Å, 4 Mg at 2.71–2.99 Å
Si ×1; neighbours 3 Si at 2.36–2.39 Å, 3 Mg at 2.76–3.04 Å
Si ×1; neighbours 3 Si at 2.42–2.56 Å, 3 Mg at 2.74–3.00 Å
Si ×1; neighbours 3 Si at 2.36–2.44 Å, 4 Mg at 2.73–2.84 Å
Si ×1; neighbours 3 Si at 2.35–2.46 Å, 4 Mg at 2.75–2.94 Å
Si ×1; neighbours 4 Si at 2.50–2.64 Å, 4 Mg at 2.66–2.84 Å
Volume 92.1 Å³ per formula unit, formation energy 0.126 eV/atom

---

Mg5Si9
Space group P1 (No. 1), 28 atoms in the conventional cell
Cell: a = 5.515 Å, b = 6.972 Å, c = 14.125 Å, α = 89.73 °, β = 87.93 °, γ = 74.27 °
Mg ×1; neighbours 7 Si at 2.67–3.03 Å, 1 Mg at 3.06 Å
Mg ×1; neighbours 5 Si at 2.69–2.95 Å, 6 Mg at 3.01–3.37 Å
Mg ×1; neighbours 7 Si at 2.66–2.97 Å, 3 Mg at 2.93–3.09 Å
Mg ×1; neighbours 6 Si at 2.65–3.03 Å, 3 Mg at 2.99–3.39 Å
Mg ×1; neighbours 7 Si at 2.71–3.05 Å, 4 Mg at 2.93–3.34 Å
Mg ×1; neighbours 5 Si at 2.69–2.95 Å, 5 Mg at 3.09–3.37 Å
Mg ×1; neighbours 6 Si at 2.65–3.11 Å, 3 Mg at 2.97–3.06 Å
Mg ×1; neighbours 7 Si at 2.59–3.06 Å, 2 Mg at 3.06–3.32 Å
Mg ×1; neighbours 4 Si at 2.69–2.81 Å, 2 Mg at 2.97–3.39 Å
Mg ×1; neighbours 7 Si at 2.70–3.08 Å, 1 Mg at 3.32 Å
Si ×1; neighbours 4 Si at 2.35–2.41 Å, 1 Mg at 2.93 Å
Si ×1; neighbours 3 Si at 2.38–2.42 Å, 2 Mg at 2.69–2.90 Å
Si ×1; neighbours 1 Si at 2.46 Å, 6 Mg at 2.65–3.11 Å
Si ×1; neighbours 3 Si at 2.40–2.51 Å, 4 Mg at 2.70–2.99 Å
Si ×1; neighbours 3 Si at 2.33–2.41 Å, 2 Mg at 2.88–2.90 Å
Si ×1; neighbours 4 Si at 2.39–2.56 Å, 3 Mg at 2.74–2.90 Å
Si ×1; neighbours 3 Si at 2.38–2.47 Å, 5 Mg at 2.73–3.03 Å
Si ×1; neighbours 3 Si at 2.39–2.42 Å, 4 Mg at 2.59–3.08 Å
Si ×1; neighbours 3 Si at 2.37–2.39 Å, 2 Mg at 2.65–2.75 Å
Si ×1; neighbours 3 Si at 2.42–2.50 Å, 4 Mg at 2.75–2.95 Å
Si ×1; neighbours 3 Si at 2.37–2.42 Å, 3 Mg at 2.70–2.81 Å
Si ×1; neighbours 3 Si at 2.39–2.42 Å, 2 Mg at 2.77–2.86 Å
Si ×1; neighbours 2 Si at 2.35–2.39 Å, 5 Mg at 2.65–3.08 Å
Si ×1; neighbours 3 Si at 2.39–2.51 Å, 5 Mg at 2.78–3.03 Å
Si ×1; neighbours 4 Si at 2.39–2.56 Å, 3 Mg at 2.83–2.96 Å
Si ×1; neighbours 4 Si at 2.33–2.41 Å, 1 Mg at 2.98 Å
Si ×1; neighbours 3 Si at 2.38–2.42 Å, 4 Mg at 2.71–3.06 Å
Si ×1; neighbours 2 Si at 2.38–2.47 Å, 5 Mg at 2.66–2.95 Å
Volume 261.2 Å³ per formula unit, formation energy 0.155 eV/atom

---

Mg5Si6
Space group P1 (No. 1), 22 atoms in the conventional cell
Cell: a = 5.052 Å, b = 5.610 Å, c = 14.374 Å, α = 90.32 °, β = 94.15 °, γ = 100.34 °
Mg ×1; neighbours 4 Si at 2.70–2.78 Å, 6 Mg at 3.16–3.39 Å
Mg ×1; neighbours 7 Si at 2.71–3.07 Å, 5 Mg at 2.98–3.49 Å
Mg ×1; neighbours 7 Si at 2.70–2.94 Å, 3 Mg at 3.10–3.22 Å
Mg ×1; neighbours 5 Si at 2.76–2.96 Å, 5 Mg at 2.89–3.37 Å
Mg ×1; neighbours 7 Si at 2.73–3.12 Å, 4 Mg at 3.16–3.51 Å
Mg ×1; neighbours 7 Si at 2.70–3.13 Å, 4 Mg at 2.95–3.22 Å
Mg ×1; neighbours 5 Si at 2.70–2.96 Å, 6 Mg at 3.05–3.31 Å
Mg ×1; neighbours 8 Si at 2.72–3.01 Å, 4 Mg at 2.89–3.49 Å
Mg ×1; neighbours 5 Si at 2.91–3.13 Å, 6 Mg at 3.17–3.51 Å
Mg ×1; neighbours 5 Si at 2.64–3.09 Å, 5 Mg at 2.95–3.31 Å
Si ×1; neighbours 2 Si at 2.41–2.46 Å, 5 Mg at 2.71–3.09 Å
Si ×1; neighbours 2 Si at 2.41–2.43 Å, 6 Mg at 2.64–2.94 Å
Si ×1; neighbours 2 Si at 2.44–2.54 Å, 6 Mg at 2.81–3.03 Å
Si ×1; neighbours 2 Si at 2.41–2.54 Å, 5 Mg at 2.71–2.96 Å
Si ×1; neighbours 3 Si at 2.43–2.53 Å, 3 Mg at 2.89–3.13 Å
Si ×1; neighbours 3 Si at 2.46–2.50 Å, 6 Mg at 2.74–3.13 Å
Si ×1; neighbours 4 Si at 2.44–2.66 Å, 3 Mg at 2.81–2.95 Å
Si ×1; neighbours 2 Si at 2.45–2.53 Å, 5 Mg at 2.66–2.95 Å
Si ×1; neighbours 2 Si at 2.44 Å, 6 Mg at 2.70–2.94 Å
Si ×1; neighbours 2 Si at 2.41–2.48 Å, 5 Mg at 2.79–3.12 Å
Si ×1; neighbours 4 Si at 2.41–2.66 Å, 4 Mg at 2.72–3.07 Å
Si ×1; neighbours 2 Si at 2.41–2.44 Å, 6 Mg at 2.70–3.00 Å
Volume 199.8 Å³ per formula unit, formation energy 0.113 eV/atom

---

Mg2Si
Space group Pnma (No. 62), 12 atoms in the conventional cell
Cell: a = 6.987 Å, b = 4.175 Å, c = 7.995 Å
Mg ×4; neighbours 4 Si at 2.63–2.75 Å, 8 Mg at 3.02–3.28 Å
Mg ×4; neighbours 5 Si at 2.79–3.07 Å, 8 Mg at 3.21–3.39 Å
Si ×4; neighbours 9 Mg at 2.63–3.07 Å
Volume 58.3 Å³ per formula unit, formation energy −0.130 eV/atom